# Crystal structures (computed, ±0.05 eV per atom)

MgZn5
Space group R32 (No. 155), 18 atoms in the conventional cell
Cell: a = 4.757 Å, c = 14.352 Å
Mg ×3 at 0.6667 0.3333 0.8333; neighbours 12 Zn at 2.75–2.87 Å
Zn ×9 at 0.0005 0.6667 0.6667; neighbours 10 Zn at 2.74–2.91 Å, 2 Mg at 2.87 Å
Zn ×6 at 0.0000 0.0000 0.8369; neighbours 3 Mg at 2.75 Å, 9 Zn at 2.75–2.91 Å
Volume 93.7 Å³ per formula unit, formation energy -0.04 eV per formula unit
Same arrangement of atoms: MgPb5, MgPd5, MgGa5, MgAg5

MgSn3P2S4O24
Space group P1 (No. 1), 102 atoms in the conventional cell
Cell: a = 8.382 Å, b = 8.395 Å, c = 22.251 Å, α = 89.86 °, β = 89.72 °, γ = 60.12 °
Mg: neighbours 6 O at 1.94–2.10 Å
Sn: neighbours 6 O at 1.94–2.10 Å
P: neighbours 4 O at 1.48–1.56 Å
S: neighbours 4 O at 1.42–1.51 Å
O: neighbours 0 to 1 S at 1.42–1.51 Å, 0 to 1 Mg at 1.94–2.10 Å, 0 to 1 Sn at 1.94–2.10 Å, 0 to 1 P at 1.48–1.56 Å
Volume 452.5 Å³ per formula unit, formation energy -66.13 eV per formula unit

La10Al5I8
Space group C2/m (No. 12), 46 atoms in the conventional cell
Cell: a = 19.691 Å, b = 4.319 Å, c = 18.141 Å, β = 96.07 °
La ×4 at 0.6282 0.5000 0.3231; neighbours 4 I at 3.31–3.43 Å
La ×4 at 0.9608 0.5000 0.3900; neighbours 3 I at 3.35–3.46 Å
La ×4 at 0.9851 0.5000 0.1123; neighbours 4 I at 3.28–3.35 Å
La ×4 at 0.7101 0.5000 0.5686; neighbours 2 I at 3.25 Å
La ×4 at 0.6483 0.5000 0.0422; neighbours 5 I at 3.28–3.34 Å
Al ×4 at 0.5611 0.5000 0.4810; neighbours 3 Al at 2.57–2.62 Å
Al ×4 at 0.8710 0.5000 0.5474; neighbours 2 Al at 2.62 Å
Al ×2 at 0.5000 0.5000 0.0000
I ×4 at 0.6484 0.0000 0.1800; neighbours 5 La at 3.30–3.43 Å
I ×4 at 0.5331 0.5000 0.7500; neighbours 5 La at 3.31–3.35 Å
I ×4 at 0.7971 0.5000 0.2989; neighbours 4 La at 3.25–3.46 Å
I ×4 at 0.8176 0.5000 0.0847; neighbours 4 La at 3.28–3.34 Å
Volume 767.1 Å³ per formula unit, formation energy -24.76 eV per formula unit

Sc2W5Se3O12
Space group P1 (No. 1), 44 atoms in the conventional cell
Cell: a = 8.258 Å, b = 9.244 Å, c = 9.557 Å, α = 69.66 °, β = 88.14 °, γ = 72.52 °
Sc ×1 at 0.2998 0.3762 0.5797; neighbours 6 O at 2.01–2.24 Å
Sc ×1 at 0.7205 0.6270 0.7797; neighbours 5 O at 2.04–2.39 Å
Sc ×1 at 0.5560 0.5363 0.2322; neighbours 6 O at 2.01–2.42 Å
Sc ×1 at 0.9419 0.9194 0.9194; neighbours 5 O at 2.03–2.27 Å, 1 Se at 2.96 Å
W ×1 at 0.1807 0.1906 0.2390; neighbours 2 O at 1.93–2.11 Å, 1 Se at 2.60 Å, 4 W at 2.68–2.86 Å
W ×1 at 0.8983 0.2663 0.0333; neighbours 3 O at 1.96–2.32 Å, 4 W at 2.38–2.86 Å
W ×1 at 0.9599 0.0204 0.3174; neighbours 2 O at 1.93–2.14 Å, 5 W at 2.57–2.82 Å
W ×1 at 0.3152 0.9799 0.5249; neighbours 3 O at 2.00–2.18 Å, 4 W at 2.47–2.80 Å
W ×1 at 0.9315 0.5041 0.0779; neighbours 3 O at 1.88–2.73 Å, 2 W at 2.47–2.49 Å
W ×1 at 0.9947 0.1461 0.5168; neighbours 3 O at 1.88–2.18 Å, 3 W at 2.62–2.68 Å
W ×1 at 0.2549 0.8082 0.3521; neighbours 3 O at 1.84–1.97 Å, 3 W at 2.57–2.80 Å
W ×1 at 0.0883 0.5302 0.8479; neighbours 2 O at 1.92 Å, 1 Se at 2.35 Å, 1 W at 2.49 Å
W ×1 at 0.1133 0.8221 0.6073; neighbours 3 O at 2.06–2.19 Å, 4 W at 2.47–2.82 Å, 1 Se at 2.66 Å
W ×1 at 0.1786 0.1616 0.9674; neighbours 2 O at 1.79–1.96 Å, 2 W at 2.38–2.70 Å
Se ×1 at 0.6062 0.0214 0.6624; neighbours 3 O at 1.66–1.76 Å
Se ×1 at 0.5992 0.2626 0.8677; neighbours 3 O at 1.67–1.72 Å
Se ×1 at 0.4663 0.2312 0.2965; neighbours 2 O at 1.74–1.82 Å, 1 W at 2.60 Å
Se ×1 at 0.7079 0.8625 0.2155; neighbours 3 O at 1.70–1.74 Å
Se ×1 at 0.2567 0.6794 0.8863; neighbours 2 W at 2.35–2.66 Å, 1 Sc at 2.96 Å
Se ×1 at 0.8775 0.5091 0.4717; neighbours 3 O at 1.66–1.82 Å
O ×1 at 0.8799 0.7904 0.1223; neighbours 1 Se at 1.74 Å, 1 Sc at 2.03 Å, 1 W at 2.73 Å
O ×1 at 0.3835 0.1044 0.6588; neighbours 1 Se at 1.76 Å, 1 W at 2.18 Å, 1 Sc at 2.24 Å
O ×1 at 0.6783 0.9336 0.8418; neighbours 1 Se at 1.66 Å, 1 Sc at 2.27 Å
O ×1 at 0.8026 0.3794 0.4093; neighbours 1 Se at 1.77 Å, 1 W at 2.18 Å, 1 Sc at 2.42 Å
O ×1 at 0.8118 0.1609 0.8721; neighbours 1 Se at 1.72 Å, 1 Sc at 2.06 Å, 1 W at 2.32 Å
O ×1 at 0.9259 0.6940 0.6895; neighbours 2 W at 1.92–2.19 Å, 1 Sc at 2.04 Å
O ×1 at 0.6965 0.6083 0.0345; neighbours 1 W at 1.88 Å, 2 Sc at 2.19–2.39 Å
O ×1 at 0.5630 0.8562 0.6382; neighbours 1 Se at 1.76 Å, 1 Sc at 2.12 Å, 1 W at 2.13 Å
O ×1 at 0.7835 0.1137 0.1555; neighbours 2 W at 1.93–1.96 Å
O ×1 at 0.4297 0.3691 0.3997; neighbours 1 Se at 1.82 Å, 2 Sc at 2.01–2.28 Å
O ×1 at 0.6512 0.4204 0.8866; neighbours 1 Se at 1.71 Å, 1 Sc at 2.07 Å, 1 W at 2.28 Å
O ×1 at 0.6554 0.6888 0.3015; neighbours 1 Se at 1.71 Å, 1 Sc at 2.12 Å
O ×1 at 0.7620 0.5159 0.6156; neighbours 1 Se at 1.66 Å, 1 Sc at 2.12 Å
O ×1 at 0.2219 0.6286 0.5245; neighbours 2 W at 1.97–2.15 Å, 1 Sc at 2.10 Å
O ×1 at 0.0960 0.4063 0.2475; neighbours 2 W at 1.92–1.93 Å
O ×1 at 0.2338 0.3409 0.8137; neighbours 2 W at 1.93–1.96 Å, 1 Sc at 2.22 Å
O ×1 at 0.0602 0.3334 0.5625; neighbours 1 Se at 1.82 Å, 1 W at 2.14 Å, 1 Sc at 2.15 Å
O ×1 at 0.3273 0.6989 0.2226; neighbours 1 W at 1.84 Å, 1 Sc at 2.01 Å
O ×1 at 0.3757 0.9663 0.3240; neighbours 3 W at 1.95–2.11 Å
O ×1 at 0.5406 0.3183 0.6864; neighbours 1 Se at 1.67 Å, 1 Sc at 2.10 Å
O ×1 at 0.9562 0.9884 0.6899; neighbours 2 W at 1.88–2.06 Å, 1 Sc at 2.07 Å
O ×1 at 0.5189 0.3774 0.1473; neighbours 1 Se at 1.74 Å, 1 Sc at 2.01 Å
O ×1 at 0.1490 0.9832 0.9522; neighbours 1 W at 1.79 Å, 1 Sc at 2.03 Å
O ×1 at 0.8137 0.8554 0.3685; neighbours 1 Se at 1.70 Å, 1 W at 2.14 Å
Volume 325.2 Å³ per formula unit, formation energy -31.09 eV per formula unit

---

# Crystal structure (±0.03 eV/atom)

Mo4Si2P6O25
Space group P-3 (No. 147), 111 atoms in the conventional cell
Cell: a = 14.613 Å, c = 7.439 Å
Si ×2 at 0.0000 0.0000 0.2890; neighbours 4 O at 1.57–1.61 Å
Si ×2 at 0.3333 0.6667 0.2094; neighbours 4 O at 1.57–1.61 Å
Si ×2 at 0.3333 0.6667 0.7879; neighbours 4 O at 1.57–1.60 Å
Mo ×6 at 0.0014 0.6602 0.0683; neighbours 6 O at 2.02–2.14 Å, 1 Mo at 2.64 Å
Mo ×6 at 0.6745 0.0029 0.4221; neighbours 6 O at 2.02–2.13 Å, 1 Mo at 2.64 Å
P ×6 at 0.4196 0.8961 0.2574; neighbours 4 O at 1.49–1.57 Å
P ×6 at 0.7694 0.8557 0.2504; neighbours 4 O at 1.49–1.57 Å
P ×6 at 0.7523 0.5632 0.2520; neighbours 4 O at 1.49–1.57 Å
O ×6 at 0.4753 0.3775 0.9245; neighbours 1 P at 1.51 Å, 1 Mo at 2.07 Å
O ×6 at 0.2875 0.4111 0.5819; neighbours 1 P at 1.49 Å, 1 Mo at 2.02 Å
O ×6 at 0.4083 0.7844 0.2830; neighbours 1 P at 1.57 Å, 1 Si at 1.61 Å
O ×6 at 0.9096 0.5465 0.5864; neighbours 1 P at 1.49 Å, 1 Mo at 2.03 Å
O ×6 at 0.9037 0.2077 0.7608; neighbours 1 P at 1.55 Å, 2 Mo at 2.12–2.14 Å
O ×6 at 0.9530 0.0711 0.7864; neighbours 1 P at 1.57 Å, 1 Si at 1.61 Å
O ×6 at 0.2331 0.1867 0.5638; neighbours 1 P at 1.51 Å, 1 Mo at 2.08 Å
O ×6 at 0.7629 0.1265 0.2356; neighbours 1 P at 1.55 Å, 2 Mo at 2.12 Å
O ×6 at 0.3037 0.4397 0.9198; neighbours 1 P at 1.51 Å, 1 Mo at 2.08 Å
O ×6 at 0.4513 0.7125 0.7132; neighbours 1 P at 1.57 Å, 1 Si at 1.60 Å
O ×2 at 0.6667 0.3333 0.0014; neighbours 2 Si at 1.57 Å
O ×6 at 0.7792 0.0299 0.8983; neighbours 1 P at 1.49 Å, 1 Mo at 2.02 Å
O ×6 at 0.5688 0.5407 0.7374; neighbours 1 P at 1.55 Å, 2 Mo at 2.13 Å
O ×1 at 0.0000 0.0000 0.5000; neighbours 2 Si at 1.57 Å
Volume 458.6 Å³ per formula unit, formation energy -2.398 eV/atom